# Crystal structures (calculated, machine-learned potential, ±0.05 eV per atom)

Sr7CrN6
Space group Pbcn (No. 60), 56 atoms in the conventional cell
Cell: a = 11.537 Å, b = 6.580 Å, c = 13.713 Å
Sr ×8 at 0.5381 0.2368 0.9768; neighbours 5 N at 2.55–3.06 Å
Sr ×8 at 0.7283 0.3519 0.6256; neighbours 5 N at 2.52–3.11 Å
Sr ×8 at 0.7952 0.1099 0.8755; neighbours 5 N at 2.51–2.92 Å
Sr ×4 at 0.5000 0.9387 0.7500; neighbours 4 N at 2.61–2.73 Å
Cr ×4 at 0.5000 0.4299 0.7500; neighbours 4 N at 1.87–1.89 Å
N ×8 at 0.6239 0.2610 0.7895; neighbours 1 Cr at 1.89 Å, 5 Sr at 2.51–2.76 Å
N ×8 at 0.6656 0.0932 0.5007; neighbours 6 Sr at 2.52–2.64 Å
N ×8 at 0.9531 0.0946 0.6463; neighbours 1 Cr at 1.87 Å, 6 Sr at 2.58–3.11 Å
Volume 260.3 Å³ per formula unit, formation energy -9.71 eV per formula unit

Sc7CBr12
Space group R3 (No. 146), 60 atoms in the conventional cell
Cell: a = 13.546 Å, c = 9.136 Å
Sc ×3 at 0.0000 0.0000 0.4751; neighbours 6 Br at 2.63–2.75 Å
Sc ×9 at 0.1129 0.9557 0.8654; neighbours 1 C at 2.26 Å, 5 Br at 2.65–2.97 Å
Sc ×9 at 0.1514 0.1090 0.1493; neighbours 1 C at 2.29 Å, 5 Br at 2.70–3.00 Å
C ×3 at 0.0000 0.0000 0.9981; neighbours 6 Sc at 2.26–2.29 Å
Br ×9 at 0.7441 0.1010 0.3337; neighbours 3 Sc at 2.65–3.00 Å
Br ×9 at 0.1757 0.1254 0.6669; neighbours 3 Sc at 2.71–2.75 Å
Br ×9 at 0.6438 0.7487 0.6728; neighbours 3 Sc at 2.68–2.97 Å
Br ×9 at 0.1361 0.9458 0.3356; neighbours 3 Sc at 2.63–2.72 Å
Volume 483.9 Å³ per formula unit, formation energy -34.76 eV per formula unit

Li4V3O8
Space group P1 (No. 1), 30 atoms in the conventional cell
Cell: a = 5.712 Å, b = 6.023 Å, c = 8.354 Å, α = 86.25 °, β = 89.57 °, γ = 89.10 °
Li ×1 at 0.0002 0.9878 0.0079; neighbours 6 O at 2.08–2.23 Å
Li ×1 at 0.5196 0.5063 0.5060; neighbours 6 O at 2.07–2.26 Å
Li ×1 at 0.5072 0.5002 0.9993; neighbours 6 O at 1.98–2.07 Å
Li ×1 at 0.9932 0.9944 0.5023; neighbours 6 O at 1.96–2.09 Å
Li ×1 at 0.4744 0.7854 0.1446; neighbours 4 O at 1.84–2.17 Å
Li ×1 at 0.9716 0.2874 0.6436; neighbours 4 O at 1.83–2.06 Å
Li ×1 at 0.5179 0.2220 0.8466; neighbours 4 O at 1.84–2.10 Å
Li ×1 at 0.0007 0.7161 0.3534; neighbours 4 O at 1.86–2.10 Å
V ×1 at 0.5172 0.9817 0.4996; neighbours 6 O at 1.82–2.23 Å, 1 V at 2.84 Å
V ×1 at 0.7449 0.2493 0.2400; neighbours 6 O at 1.87–2.06 Å, 1 V at 2.86 Å
V ×1 at 0.2445 0.7612 0.7547; neighbours 6 O at 1.81–2.07 Å, 3 V at 2.85 Å
V ×1 at 0.0308 0.4695 0.9947; neighbours 6 O at 1.71–2.22 Å, 1 V at 2.86 Å
V ×1 at 0.7456 0.7445 0.7667; neighbours 6 O at 1.74–2.05 Å, 2 V at 2.85 Å
V ×1 at 0.2470 0.2551 0.2792; neighbours 6 O at 1.70–2.25 Å, 2 V at 2.84–2.86 Å
O ×1 at 0.0039 0.5281 0.7640; neighbours 1 Li at 1.83 Å, 3 V at 1.94–1.98 Å
O ×1 at 0.4962 0.0309 0.2625; neighbours 1 Li at 1.84 Å, 3 V at 1.95–1.99 Å
O ×1 at 0.9982 0.4724 0.2277; neighbours 1 Li at 1.86 Å, 3 V at 1.95–1.99 Å
O ×1 at 0.5026 0.9704 0.7343; neighbours 1 Li at 1.84 Å, 3 V at 1.94–1.96 Å
O ×1 at 0.4930 0.5389 0.7526; neighbours 2 V at 1.93 Å, 3 Li at 2.02–2.09 Å
O ×1 at 0.9912 0.0413 0.2570; neighbours 2 V at 1.87–1.98 Å, 3 Li at 2.05–2.13 Å
O ×1 at 0.7618 0.2737 0.0104; neighbours 2 V at 1.92–1.95 Å, 3 Li at 1.98–2.18 Å
O ×1 at 0.2719 0.7913 0.5076; neighbours 2 V at 1.82–2.07 Å, 3 Li at 1.99–2.21 Å
O ×1 at 0.2435 0.2672 0.0100; neighbours 2 V at 1.71–2.25 Å, 3 Li at 2.07–2.20 Å
O ×1 at 0.7517 0.7655 0.5217; neighbours 2 V at 1.86–2.04 Å, 3 Li at 1.96–2.07 Å
O ×1 at 0.5053 0.4648 0.2425; neighbours 2 V at 1.87–1.97 Å, 3 Li at 2.03–2.23 Å
O ×1 at 0.0117 0.9678 0.7421; neighbours 2 V at 1.81–2.05 Å, 3 Li at 2.00–2.23 Å
O ×1 at 0.2363 0.7256 0.9843; neighbours 2 V at 1.92–1.95 Å, 3 Li at 1.97–2.08 Å
O ×1 at 0.7203 0.2199 0.4870; neighbours 2 V at 1.86–2.06 Å, 3 Li at 2.01–2.07 Å
O ×1 at 0.7567 0.7340 0.9751; neighbours 2 V at 1.74–2.22 Å, 3 Li at 2.02–2.17 Å
O ×1 at 0.2411 0.2473 0.4825; neighbours 2 V at 1.70–2.23 Å, 3 Li at 2.06–2.26 Å
Volume 143.4 Å³ per formula unit, formation energy -36.65 eV per formula unit